# Formation energy in kJ/mol of AX4Al8, I4/mmm (calculated, machine-learned potential, ±6 kJ/mol per atom)

| A \ X | Cr | Mn | Fe | Cu |
| --- | --- | --- | --- | --- |
| Th |  | -422 |  | -374 |
| U | -212 | -359 | -418 | -325 |
| Np | -215 |  | -423 | -351 |